Crystal structures (calculated, from a machine-learned potential, ±0.7 kcal/mol per atom)

Na3LaHfSiP2O12
Space group Cc (No. 9), 240 atoms in the conventional cell
Cell: a = 15.797 Å, b = 9.118 Å, c = 22.383 Å, β = 91.31 °
Na ×4 at 0.0164 0.0601 0.4957; neighbours 5 O at 2.33–2.57 Å
Na ×4 at 0.3564 0.0073 0.1563; neighbours 6 O at 2.36–2.94 Å
Na ×4 at 0.1567 0.5052 0.8414; neighbours 6 O at 2.39–2.79 Å
Na ×4 at 0.4992 0.8178 0.7737; neighbours 7 O at 2.33–2.73 Å
Na ×4 at 0.3108 0.3262 0.7416; neighbours 8 O at 2.23–3.00 Å
Na ×4 at 0.3342 0.3800 0.4349; neighbours 7 O at 2.30–2.95 Å
Na ×4 at 0.1542 0.8225 0.4175; neighbours 7 O at 2.31–2.80 Å
Na ×4 at 0.3477 0.3777 0.0914; neighbours 7 O at 2.28–3.04 Å
Na ×4 at 0.1717 0.8553 0.1286; neighbours 7 O at 2.23–2.96 Å
La ×4 at 0.0088 0.9255 0.6663; neighbours 8 O at 2.22–3.02 Å
La ×4 at 0.3364 0.9874 0.3090; neighbours 8 O at 2.26–3.33 Å
La ×4 at 0.1571 0.4948 0.9946; neighbours 7 O at 2.29–2.90 Å
Hf ×4 at 0.4997 0.5048 0.3507; neighbours 6 O at 2.04–2.15 Å
Hf ×4 at 0.3376 0.0037 0.0106; neighbours 6 O at 1.99–2.14 Å
Hf ×4 at 0.1636 0.4963 0.6810; neighbours 6 O at 2.03–2.18 Å
Si ×4 at 0.1406 0.1698 0.7555; neighbours 4 O at 1.60–1.69 Å
Si ×4 at 0.3334 0.6994 0.4044; neighbours 4 O at 1.60–1.65 Å
Si ×4 at 0.3142 0.6826 0.0862; neighbours 4 O at 1.59–1.69 Å
P ×4 at 0.3481 0.6382 0.7423; neighbours 4 O at 1.51–1.57 Å
P ×4 at 0.0059 0.6755 0.7582; neighbours 4 O at 1.50–1.57 Å
P ×4 at 0.1845 0.1511 0.4112; neighbours 4 O at 1.51–1.55 Å
P ×4 at 0.4762 0.1794 0.4193; neighbours 4 O at 1.51–1.55 Å
P ×4 at 0.0137 0.6799 0.0799; neighbours 4 O at 1.52–1.56 Å
P ×4 at 0.1814 0.2043 0.0759; neighbours 4 O at 1.51–1.57 Å
O ×4 at 0.3827 0.5578 0.6890; neighbours 1 P at 1.51 Å, 2 Na at 2.32–2.68 Å, 1 La at 2.39 Å
O ×4 at 0.4213 0.1685 0.7233; neighbours 1 P at 1.53 Å, 2 Na at 2.31–2.41 Å, 2 La at 2.76–3.02 Å
O ×4 at 0.0706 0.1280 0.7057; neighbours 1 Si at 1.60 Å, 1 La at 2.26 Å, 2 Na at 2.38–2.58 Å
O ×4 at 0.0941 0.8653 0.3195; neighbours 1 Si at 1.66 Å, 1 Hf at 2.09 Å, 2 Na at 2.40–2.45 Å
O ×4 at 0.0143 0.1644 0.2835; neighbours 1 P at 1.57 Å, 1 Hf at 2.11 Å, 1 La at 2.75 Å
O ×4 at 0.3990 0.4170 0.2988; neighbours 1 P at 1.57 Å, 1 Hf at 2.11 Å, 2 Na at 2.73–3.00 Å
O ×4 at 0.2267 0.1040 0.3545; neighbours 1 P at 1.51 Å, 1 La at 2.29 Å
O ×4 at 0.3219 0.7496 0.3361; neighbours 1 Si at 1.60 Å, 1 Na at 2.23 Å, 1 La at 2.26 Å
O ×4 at 0.4212 0.1554 0.3641; neighbours 1 P at 1.51 Å, 1 La at 2.36 Å, 2 Na at 2.40–2.95 Å
O ×4 at 0.4231 0.8603 0.9746; neighbours 1 P at 1.55 Å, 1 Hf at 2.06 Å, 1 Na at 2.74 Å
O ×4 at 0.3471 0.1536 0.9462; neighbours 1 Si at 1.65 Å, 1 Hf at 1.99 Å, 1 La at 3.33 Å
O ×4 at 0.2291 0.9243 0.9655; neighbours 1 P at 1.55 Å, 1 Hf at 2.10 Å, 1 Na at 2.80 Å
O ×4 at 0.0654 0.6854 0.0233; neighbours 1 P at 1.52 Å, 1 La at 2.36 Å, 1 Na at 2.52 Å
O ×4 at 0.1354 0.2322 0.0169; neighbours 1 P at 1.51 Å, 1 Na at 2.31 Å, 1 La at 2.47 Å
O ×4 at 0.2842 0.5858 0.0295; neighbours 1 Si at 1.61 Å, 1 La at 2.29 Å, 2 Na at 2.30–2.54 Å
O ×4 at 0.2503 0.3653 0.6423; neighbours 1 Si at 1.69 Å, 1 Hf at 2.03 Å, 3 Na at 2.38–3.04 Å
O ×4 at 0.1874 0.6449 0.6093; neighbours 1 P at 1.57 Å, 1 Hf at 2.14 Å, 1 Na at 2.58 Å, 1 La at 2.90 Å
O ×4 at 0.0684 0.3957 0.6302; neighbours 1 P at 1.56 Å, 1 Hf at 2.08 Å, 1 Na at 2.81 Å
O ×4 at 0.4111 0.3564 0.5993; neighbours 1 Si at 1.59 Å, 1 La at 2.22 Å, 1 Na at 2.63 Å
O ×4 at 0.1377 0.9105 0.6129; neighbours 1 P at 1.51 Å, 1 Na at 2.23 Å, 1 La at 2.39 Å
O ×4 at 0.4898 0.6626 0.5942; neighbours 1 P at 1.52 Å, 3 Na at 2.28–2.96 Å, 1 La at 2.71 Å
O ×4 at 0.0923 0.0922 0.4088; neighbours 1 P at 1.55 Å, 1 Hf at 2.09 Å, 2 Na at 2.33–2.65 Å
O ×4 at 0.4176 0.5951 0.4094; neighbours 1 Si at 1.64 Å, 1 Hf at 2.04 Å, 2 Na at 2.44–2.48 Å
O ×4 at 0.4936 0.3471 0.4219; neighbours 1 P at 1.55 Å, 1 Hf at 2.15 Å, 3 Na at 2.55–2.57 Å
O ×4 at 0.2309 0.8990 0.2407; neighbours 1 Si at 1.60 Å, 1 La at 2.38 Å, 3 Na at 2.41–2.94 Å
O ×4 at 0.0100 0.4401 0.3057; neighbours 1 P at 1.50 Å, 2 Na at 2.33–2.48 Å, 1 La at 2.78 Å
O ×4 at 0.3588 0.1956 0.2365; neighbours 1 P at 1.53 Å, 2 Na at 2.35–2.48 Å, 1 La at 2.53 Å
O ×4 at 0.4342 0.0832 0.0706; neighbours 1 P at 1.54 Å, 1 Hf at 2.14 Å, 1 Na at 2.40 Å
O ×4 at 0.2739 0.1586 0.0658; neighbours 1 P at 1.54 Å, 1 Hf at 2.14 Å, 2 Na at 2.38–2.75 Å
O ×4 at 0.3016 0.8592 0.0782; neighbours 1 Si at 1.63 Å, 1 Hf at 2.09 Å, 2 Na at 2.36 Å
O ×4 at 0.0599 0.4012 0.9181; neighbours 1 P at 1.51 Å, 1 La at 2.43 Å, 2 Na at 2.51 Å
O ×4 at 0.2501 0.3888 0.9241; neighbours 1 Si at 1.61 Å, 1 La at 2.38 Å, 3 Na at 2.45–2.57 Å
O ×4 at 0.1864 0.6833 0.9176; neighbours 1 P at 1.52 Å, 2 Na at 2.39–2.43 Å, 1 La at 2.48 Å
O ×4 at 0.2539 0.5909 0.7452; neighbours 1 P at 1.55 Å, 1 Hf at 2.18 Å, 2 Na at 2.58–2.79 Å
O ×4 at 0.0776 0.6610 0.7121; neighbours 1 P at 1.56 Å, 1 Hf at 2.15 Å, 1 La at 2.83 Å
O ×4 at 0.1481 0.3538 0.7501; neighbours 1 Si at 1.69 Å, 1 Hf at 2.04 Å, 3 Na at 2.44–2.59 Å
Volume 268.6 Å³ per formula unit, formation energy -1379 kcal/mol

La3Ga4Cl
Space group I4/mcm (No. 140), 32 atoms in the conventional cell
Cell: a = 8.136 Å, c = 11.333 Å
La ×8 at 0.6620 0.1620 0.0000; neighbours 2 Cl at 3.05 Å, 8 Ga at 3.18–3.43 Å
La ×4 at 0.5000 0.5000 0.7500; neighbours 2 Cl at 2.83 Å, 8 Ga at 3.19 Å
Ga ×16 at 0.6424 0.1424 0.3023; neighbours 3 Ga at 2.60–2.74 Å, 6 La at 3.18–3.43 Å
Cl ×4 at 0.5000 0.5000 0.5000; neighbours 6 La at 2.83–3.05 Å
Volume 187.6 Å³ per formula unit, formation energy -209 kcal/mol